Relaxed crystal structures (calculated, ±6 kJ/mol per atom)

### NaTaO3
Space group Fd-3m (No. 227), 80 atoms in the conventional cell, origin choice 2
Cell: a = 10.371 Å
Na ×16 at 0.0000 0.7500 0.7500
Ta ×16 at 0.0000 0.5000 0.0000
O ×48 at 0.5698 0.8750 0.8750
Volume 69.7 Å³ per formula unit, formation energy -1347 kJ/mol
Same arrangement of atoms: AgRuO3, TlTaO3, AgSbO3

### UH15C5P2NO13
Space group P2_1/c (No. 14), 148 atoms in the conventional cell
Cell: a = 8.739 Å, b = 17.271 Å, c = 12.405 Å, β = 122.83 °
U ×4 at 0.2534 0.0806 0.2506
P ×4 at 0.6625 0.2009 0.3522
P ×4 at 0.1530 0.0504 0.9187
H ×4 at 0.8177 0.2106 0.1468
H ×4 at 0.6206 0.1578 0.1135
H ×4 at 0.6231 0.2613 0.1210
H ×4 at 0.6461 0.3960 0.4117
H ×4 at 0.8463 0.3397 0.4667
H ×4 at 0.7070 0.3682 0.3017
H ×4 at 0.9124 0.0920 0.6278
H ×4 at 0.7433 0.0583 0.4722
H ×4 at 0.9620 0.0878 0.5056
H ×4 at 0.1051 0.2482 0.8574
H ×4 at 0.2519 0.2034 0.0092
H ×4 at 0.2985 0.1955 0.8857
H ×4 at 0.4365 0.9891 0.8200
H ×4 at 0.1983 0.9715 0.7426
H ×4 at 0.2785 0.0656 0.7366
C ×4 at 0.7043 0.2089 0.1594
C ×4 at 0.7083 0.3511 0.3865
C ×4 at 0.8573 0.0978 0.5262
C ×4 at 0.1924 0.1989 0.9063
C ×4 at 0.3069 0.0138 0.7946
N ×4 at 0.3011 0.1232 0.4958
O ×4 at 0.1160 0.1646 0.1824
O ×4 at 0.3955 0.9986 0.3248
O ×4 at 0.5046 0.1484 0.2771
O ×4 at 0.7851 0.2043 0.2967
O ×4 at 0.5953 0.2830 0.3570
O ×4 at 0.7941 0.1772 0.4941
O ×4 at 0.2216 0.0511 0.0586
O ×4 at 0.0045 0.9939 0.8369
O ×4 at 0.0763 0.1317 0.8553
O ×4 at 0.3252 0.0335 0.9139
O ×4 at 0.1732 0.0787 0.4151
O ×4 at 0.4086 0.1462 0.4627
O ×4 at 0.3181 0.1430 0.5950
Volume 393.3 Å³ per formula unit, formation energy -3784 kJ/mol

### FePt
Space group P4/mmm (No. 123), 2 atoms in the conventional cell
Cell: a = 2.709 Å, c = 3.715 Å
Fe ×1 at 0.5000 0.5000 0.0000
Pt ×1 at 0.0000 0.0000 0.5000
Volume 27.3 Å³ per formula unit, formation energy -56 kJ/mol
Same arrangement of atoms: RuPt, TiIn, NaBi, ScIn

### Nd12Re5C15
Space group P-62m (No. 189), 32 atoms in the conventional cell
Cell: a = 10.905 Å, c = 5.262 Å
Nd ×6 at 0.7284 0.1869 0.0000
Nd ×3 at 0.5788 0.5788 0.5000
Nd ×3 at 0.2040 0.2040 0.5000
Re ×3 at 0.8496 0.8496 0.0000
Re ×2 at 0.6667 0.3333 0.5000
C ×6 at 0.7178 0.1901 0.5000
C ×3 at 0.6715 0.6715 0.0000
C ×3 at 0.5480 0.5480 0.0000
C ×3 at 0.2108 0.2108 0.0000
Volume 541.9 Å³ per formula unit, formation energy -1160 kJ/mol
Same arrangement of atoms: Tm12Os5C15, Sm12Os5C15, Nd12Os5C15, Pr12Os5C15